## Relaxed crystal structures (calculated, ±5 kJ/mol per atom)

### La4Pb3
Space group I-43d (No. 220), 28 atoms in the conventional cell
Cell: a = 9.775 Å
La ×16 at 0.6807 0.3193 0.8193
Pb ×12 at 0.0000 0.7500 0.6250
Volume 233.5 Å³ per formula unit, formation energy -556 kJ/mol

---

### LiHo3Ge2O8F2
Space group C2/c (No. 15), 64 atoms in the conventional cell
Cell: a = 17.571 Å, b = 5.035 Å, c = 11.622 Å, β = 130.77 °
Li ×4 at 0.7500 0.7500 0.0000
Ho ×8 at 0.8782 0.2063 0.3495
Ho ×4 at 0.5000 0.2908 0.2500
Ge ×8 at 0.3550 0.2641 0.5104
O ×8 at 0.7280 0.4035 0.1701
O ×8 at 0.3445 0.5704 0.1328
O ×8 at 0.4671 0.4215 0.5718
O ×8 at 0.3676 0.9205 0.5242
F ×8 at 0.4298 0.0961 0.3331
Volume 194.6 Å³ per formula unit, formation energy -4991 kJ/mol

---

### KH2B3O6
Space group P4/ncc (No. 130), 192 atoms in the conventional cell, origin choice 2
Cell: a = 11.331 Å, c = 15.967 Å
K ×4 at 0.7500 0.7500 0.4911
K ×4 at 0.2500 0.7500 0.0000
K ×4 at 0.7500 0.7500 0.2375
K ×4 at 0.7500 0.2500 0.2500
B ×16 at 0.4813 0.8059 0.6118
B ×16 at 0.5155 0.9051 0.1528
B ×16 at 0.8839 0.4972 0.3545
H ×16 at 0.0296 0.2876 0.6458
H ×16 at 0.2020 0.9859 0.9920
O ×16 at 0.4553 0.6977 0.6577
O ×16 at 0.5514 0.5084 0.3409
O ×16 at 0.2881 0.0691 0.6515
O ×16 at 0.8667 0.9115 0.6400
O ×16 at 0.5062 0.2839 0.9782
O ×16 at 0.8756 0.3819 0.3748
Volume 128.1 Å³ per formula unit, formation energy -2671 kJ/mol

## Relaxed crystal structures (±0.05 eV per atom)

### Zr9Co2P4
Space group P4/mbm (No. 127), 30 atoms in the conventional cell
Cell: a = 12.022 Å, c = 3.645 Å
Zr ×8 at 0.1802 0.1056 0.5000; neighbours 2 Co at 2.66 Å, 4 P at 2.71–2.76 Å, 11 Zr at 3.10–3.64 Å
Zr ×4 at 0.6199 0.1199 0.5000; neighbours 4 P at 2.72 Å, 2 Co at 2.85 Å, 11 Zr at 3.19–4.08 Å
Zr ×2 at 0.0000 0.0000 0.0000; neighbours 4 P at 2.79 Å, 10 Zr at 3.10–3.64 Å
Zr ×4 at 0.0967 0.5967 0.0000; neighbours 1 Co at 2.63 Å, 2 P at 2.82 Å, 11 Zr at 3.19–3.64 Å
Co ×4 at 0.7489 0.2489 0.0000; neighbours 2 P at 2.35 Å, 7 Zr at 2.63–2.85 Å
P ×8 at 0.0555 0.2251 0.0000; neighbours 1 Co at 2.35 Å, 8 Zr at 2.71–2.82 Å
Volume 263.4 Å³ per formula unit, formation energy -15.71 eV per formula unit
Same arrangement of atoms: Zr9Ni2P4

### LiB4H4
Space group I-42m (No. 121), 36 atoms in the conventional cell
Cell: a = 5.406 Å, c = 10.559 Å
Li ×4 at 0.5000 0.0000 0.2500; neighbours 4 H at 1.98 Å, 4 B at 2.58 Å
B ×8 at 0.8953 0.1047 0.1239; neighbours 1 H at 1.20 Å, 4 B at 1.60–1.80 Å, 2 Li at 2.58 Å
B ×8 at 0.6664 0.3336 0.4695; neighbours 1 H at 1.19 Å, 5 B at 1.70–1.91 Å
H ×8 at 0.7926 0.2074 0.2101; neighbours 1 B at 1.20 Å, 2 Li at 1.98 Å
H ×8 at 0.8172 0.1828 0.4408; neighbours 1 B at 1.19 Å
Volume 77.1 Å³ per formula unit, formation energy -1.35 eV per formula unit

### Ca3Be2H2Si3O12
Space group P4_2/n (No. 86), 88 atoms in the conventional cell, origin choice 2
Cell: a = 9.776 Å, c = 9.803 Å
Ca ×8 at 0.4571 0.0636 0.7405; neighbours 7 O at 2.34–2.66 Å
Ca ×4 at 0.7500 0.2500 0.7411; neighbours 8 O at 2.37–2.48 Å
Be ×8 at 0.7307 0.0370 0.4738; neighbours 4 O at 1.61–1.66 Å
Si ×8 at 0.7360 0.0380 0.9706; neighbours 4 O at 1.61–1.65 Å
Si ×4 at 0.2500 0.2500 0.9900; neighbours 4 O at 1.61–1.64 Å
H ×8 at 0.9563 0.7542 0.8186; neighbours 1 O at 0.96 Å
O ×8 at 0.8908 0.3720 0.9131; neighbours 1 Si at 1.62 Å, 1 Be at 1.66 Å, 2 Ca at 2.34–2.48 Å
O ×8 at 0.8748 0.1044 0.9064; neighbours 1 Si at 1.63 Å, 1 Be at 1.64 Å, 2 Ca at 2.42–2.48 Å
O ×8 at 0.1134 0.2312 0.8995; neighbours 1 Si at 1.61 Å, 1 Be at 1.64 Å, 2 Ca at 2.35–2.63 Å
O ×8 at 0.7749 0.6184 0.9092; neighbours 2 Si at 1.64 Å
O ×8 at 0.0345 0.7936 0.8635; neighbours 1 H at 0.96 Å, 1 Be at 1.61 Å, 2 Ca at 2.38–2.66 Å
O ×8 at 0.2678 0.9667 0.8657; neighbours 1 Si at 1.61 Å, 3 Ca at 2.37–2.41 Å
Volume 234.2 Å³ per formula unit, formation energy -67.61 eV per formula unit

### MgCo4Ge6
Space group I-42m (No. 121), 22 atoms in the conventional cell
Cell: a = 6.106 Å, c = 8.645 Å
Mg ×2 at 0.0000 0.0000 0.5000; neighbours 4 Co at 2.84 Å, 8 Ge at 2.92–3.05 Å
Co ×8 at 0.3196 0.3196 0.5786; neighbours 6 Ge at 2.28–2.46 Å, 3 Co at 2.59–3.12 Å, 1 Mg at 2.84 Å
Ge ×8 at 0.1675 0.1675 0.7938; neighbours 4 Co at 2.28–2.46 Å, 1 Mg at 2.92 Å
Ge ×4 at 0.0000 0.5000 0.5000; neighbours 4 Co at 2.34 Å, 2 Mg at 3.05 Å
Volume 161.1 Å³ per formula unit, formation energy -2.52 eV per formula unit

### TaRhSi
Space group Pnma (No. 62), 12 atoms in the conventional cell
Cell: a = 6.360 Å, b = 3.728 Å, c = 7.264 Å
Ta ×4 at 0.0252 0.7500 0.6732; neighbours 5 Si at 2.66–2.71 Å, 6 Rh at 2.88–2.97 Å, 6 Ta at 3.15–3.73 Å
Si ×4 at 0.7681 0.7500 0.1243; neighbours 4 Rh at 2.38–2.43 Å, 5 Ta at 2.66–2.71 Å
Rh ×4 at 0.3556 0.2500 0.5635; neighbours 4 Si at 2.38–2.43 Å, 2 Rh at 2.78 Å, 6 Ta at 2.88–2.97 Å
Volume 43.1 Å³ per formula unit, formation energy -2.63 eV per formula unit

### MgNi2Al
Space group Fm-3m (No. 225), 16 atoms in the conventional cell
Cell: a = 5.883 Å
Mg ×4 at 0.5000 0.5000 0.5000; neighbours 8 Ni at 2.55 Å, 6 Al at 2.94 Å
Al ×4 at 0.0000 0.0000 0.0000; neighbours 8 Ni at 2.55 Å, 6 Mg at 2.94 Å
Ni ×8 at 0.7500 0.2500 0.7500; neighbours 4 Al at 2.55 Å, 4 Mg at 2.55 Å, 6 Ni at 2.94 Å
Volume 50.9 Å³ per formula unit, formation energy -1.64 eV per formula unit
Same arrangement of atoms: Li2AuCd, VRu2Sn, Sc2TcRh, YTmAg2

### MgCu2Ir4S8
Space group F-43m (No. 216), 60 atoms in the conventional cell
Cell: a = 10.255 Å
Mg ×4 at 0.0000 0.5000 0.0000; neighbours 4 S at 2.19 Å
Cu ×4 at 0.7500 0.2500 0.7500; neighbours 4 S at 2.25 Å
Cu ×4 at 0.0000 0.5000 0.5000; neighbours 4 S at 2.49 Å
Ir ×16 at 0.8671 0.6329 0.8671; neighbours 6 S at 2.33–2.63 Å
S ×16 at 0.8600 0.6400 0.6400; neighbours 3 Ir at 2.33 Å, 1 Cu at 2.49 Å
S ×16 at 0.6236 0.3764 0.6236; neighbours 1 Mg at 2.19 Å, 1 Cu at 2.25 Å, 3 Ir at 2.63 Å
Volume 269.6 Å³ per formula unit, formation energy -2.74 eV per formula unit
Same arrangement of atoms: LiHg2In4O8

### Ba6Tb2Al4O15
Space group P2/c (No. 13), 54 atoms in the conventional cell
Cell: a = 7.835 Å, b = 5.892 Å, c = 18.303 Å, β = 91.59 °
Ba ×4 at 0.4986 0.7557 0.0820; neighbours 10 O at 2.50–3.22 Å
Ba ×4 at 0.0292 0.7486 0.0905; neighbours 10 O at 2.72–3.45 Å
Ba ×2 at 0.0000 0.7244 0.7500; neighbours 10 O at 2.66–3.60 Å
Ba ×2 at 0.5000 0.6763 0.7500; neighbours 8 O at 2.74–2.92 Å
Tb ×4 at 0.2465 0.7489 0.9104; neighbours 6 O at 2.23–2.39 Å
Al ×4 at 0.2469 0.7473 0.5572; neighbours 4 O at 1.77 Å
Al ×4 at 0.2215 0.7698 0.2668; neighbours 4 O at 1.73–1.78 Å
O ×2 at 0.0000 0.2070 0.7500; neighbours 2 Al at 1.76 Å, 4 Ba at 2.84–3.05 Å
O ×4 at 0.2343 0.5016 0.0028; neighbours 1 Al at 1.77 Å, 1 Tb at 2.24 Å, 4 Ba at 2.72–3.04 Å
O ×4 at 0.0569 0.7630 0.6078; neighbours 1 Al at 1.78 Å, 1 Tb at 2.39 Å, 3 Ba at 2.66–3.04 Å
O ×4 at 0.2354 0.0172 0.9959; neighbours 1 Al at 1.78 Å, 1 Tb at 2.23 Å, 4 Ba at 2.88–2.99 Å
O ×4 at 0.3071 0.3209 0.6859; neighbours 1 Al at 1.73 Å, 4 Ba at 2.50–3.60 Å
O ×4 at 0.2456 0.4492 0.8331; neighbours 1 Al at 1.78 Å, 1 Tb at 2.26 Å, 4 Ba at 2.78–2.91 Å
O ×4 at 0.2733 0.9720 0.8097; neighbours 1 Al at 1.75 Å, 1 Tb at 2.28 Å, 4 Ba at 2.74–3.45 Å
O ×4 at 0.4598 0.7540 0.5927; neighbours 1 Al at 1.77 Å, 1 Tb at 2.30 Å, 4 Ba at 2.91–3.22 Å
Volume 422.2 Å³ per formula unit, formation energy -92.63 eV per formula unit